Crystal structures (calculated, ±0.05 eV/atom)

PtC2N2
Space group I-42d (No. 122), 40 atoms in the conventional cell
Cell: a = 6.549 Å, c = 13.610 Å
Pt ×8 at 0.7680 0.7500 0.6250; neighbours 2 C at 2.00 Å, 2 N at 2.00 Å
C ×16 at 0.7375 0.0324 0.5719; neighbours 1 N at 1.17 Å, 1 Pt at 2.00 Å
N ×16 at 0.7029 0.1631 0.5162; neighbours 1 C at 1.17 Å, 1 Pt at 2.00 Å
Volume 73.0 Å³ per formula unit, formation energy 0.631 eV/atom

Ba3TbRu2O9
Space group P6_3/mmc (No. 194), 30 atoms in the conventional cell
Cell: a = 5.862 Å, c = 14.447 Å
Ba ×4 at 0.6667 0.3333 0.0951; neighbours 12 O at 2.87–3.10 Å
Ba ×2 at 0.0000 0.0000 0.7500; neighbours 12 O at 2.93 Å
Tb ×2 at 0.0000 0.0000 0.0000; neighbours 6 O at 2.20 Å
Ru ×4 at 0.6667 0.3333 0.8359; neighbours 6 O at 1.94–2.01 Å, 1 Ru at 2.48 Å
O ×12 at 0.8240 0.6480 0.5884; neighbours 1 Ru at 1.94 Å, 1 Tb at 2.20 Å, 4 Ba at 2.93–3.10 Å
O ×6 at 0.9790 0.4895 0.7500; neighbours 2 Ru at 2.01 Å, 4 Ba at 2.87–2.93 Å
Volume 215.0 Å³ per formula unit, formation energy -2.475 eV/atom

InZrN2
Space group P-1 (No. 2), 8 atoms in the conventional cell
Cell: a = 3.679 Å, b = 4.390 Å, c = 8.503 Å, α = 75.56 °, β = 87.57 °, γ = 88.08 °
Zr ×2 at 0.7583 0.2959 0.4064; neighbours 5 N at 2.05–2.26 Å
In ×2 at 0.7154 0.7890 0.9399; neighbours 3 N at 2.18–2.27 Å, 1 In at 2.76 Å
N ×2 at 0.2480 0.2364 0.5299; neighbours 4 Zr at 2.10–2.26 Å
N ×2 at 0.7834 0.3851 0.1572; neighbours 1 Zr at 2.05 Å, 3 In at 2.18–2.27 Å
Volume 66.4 Å³ per formula unit, formation energy -0.768 eV/atom

K2LiLuCl6
Space group Fm-3m (No. 225), 40 atoms in the conventional cell
Cell: a = 10.080 Å
K ×8 at 0.2500 0.7500 0.2500; neighbours 12 Cl at 3.56 Å
Li ×4 at 0.5000 0.0000 0.0000; neighbours 6 Cl at 2.49 Å
Lu ×4 at 0.0000 0.0000 0.0000; neighbours 6 Cl at 2.55 Å
Cl ×24 at 0.2528 0.0000 0.0000; neighbours 1 Li at 2.49 Å, 1 Lu at 2.55 Å, 4 K at 3.56 Å
Volume 256.1 Å³ per formula unit, formation energy -2.390 eV/atom

BaBrF
Space group P4/nmm (No. 129), 6 atoms in the conventional cell, origin choice 2
Cell: a = 4.473 Å, c = 7.398 Å
Ba ×2 at 0.2500 0.2500 0.8078; neighbours 4 F at 2.65 Å, 6 Br at 3.38–4.02 Å
Br ×2 at 0.7500 0.7500 0.6486; neighbours 6 Ba at 3.38–4.02 Å
F ×2 at 0.7500 0.2500 0.0000; neighbours 4 Ba at 2.65 Å
Volume 74.0 Å³ per formula unit, formation energy -3.462 eV/atom

K2MnN2
Space group Pnma (No. 62), 20 atoms in the conventional cell
Cell: a = 6.033 Å, b = 5.341 Å, c = 12.174 Å
K ×4 at 0.7174 0.2500 0.5331; neighbours 6 N at 2.84–3.19 Å
K ×4 at 0.1172 0.2500 0.3234; neighbours 3 N at 2.75–2.92 Å
Mn ×4 at 0.7395 0.2500 0.8236; neighbours 3 N at 1.63–1.76 Å
N ×4 at 0.7285 0.2500 0.9573; neighbours 1 Mn at 1.63 Å, 5 K at 2.75–3.09 Å
N ×4 at 0.4971 0.2500 0.7446; neighbours 2 Mn at 1.75 Å, 4 K at 2.90–3.19 Å
Volume 98.1 Å³ per formula unit, formation energy -0.141 eV/atom

Zn2TeSe
Space group R3m (No. 160), 12 atoms in the conventional cell
Cell: a = 4.152 Å, c = 20.338 Å
Zn ×3 at 0.3333 0.6667 0.6612; neighbours 1 Se at 2.44 Å, 3 Te at 2.59 Å
Zn ×3 at 0.0000 0.0000 0.5052; neighbours 3 Se at 2.51 Å, 1 Te at 2.63 Å
Te ×3 at 0.0000 0.0000 0.3758; neighbours 4 Zn at 2.59–2.63 Å
Se ×3 at 0.3333 0.6667 0.5411; neighbours 4 Zn at 2.44–2.51 Å
Volume 101.2 Å³ per formula unit, formation energy -0.736 eV/atom

CaAl2Si3O10
Space group Cc (No. 9), 64 atoms in the conventional cell
Cell: a = 6.518 Å, b = 16.115 Å, c = 8.930 Å, β = 106.36 °
Ca ×4 at 0.2965 0.3864 0.3405; neighbours 8 O at 2.41–2.96 Å
Al ×4 at 0.3149 0.1004 0.7119; neighbours 4 O at 1.73–1.77 Å
Al ×4 at 0.1664 0.1505 0.2777; neighbours 4 O at 1.72–1.78 Å
Si ×4 at 0.8685 0.1127 0.5016; neighbours 4 O at 1.56–1.64 Å
Si ×4 at 0.9868 0.4889 0.9567; neighbours 4 O at 1.60–1.67 Å
Si ×4 at 0.9925 0.2656 0.0336; neighbours 4 O at 1.60–1.63 Å
O ×4 at 0.0367 0.0948 0.6727; neighbours 1 Si at 1.64 Å, 1 Al at 1.75 Å, 1 Ca at 2.47 Å
O ×4 at 0.9711 0.1404 0.3715; neighbours 1 Si at 1.56 Å, 1 Al at 1.72 Å
O ×4 at 0.2381 0.4750 0.9521; neighbours 2 Si at 1.64–1.67 Å, 1 Ca at 2.52 Å
O ×4 at 0.2046 0.3208 0.0408; neighbours 2 Si at 1.62 Å, 1 Ca at 2.78 Å
O ×4 at 0.3277 0.2377 0.3602; neighbours 1 Si at 1.62 Å, 1 Al at 1.78 Å, 1 Ca at 2.41 Å
O ×4 at 0.4744 0.0374 0.6268; neighbours 1 Si at 1.60 Å, 1 Al at 1.77 Å, 1 Ca at 2.70 Å
O ×4 at 0.8955 0.3031 0.1645; neighbours 1 Si at 1.60 Å, 1 Al at 1.73 Å, 1 Ca at 2.96 Å
O ×4 at 0.8226 0.4367 0.8238; neighbours 1 Si at 1.60 Å, 1 Al at 1.72 Å
O ×4 at 0.4565 0.0862 0.9090; neighbours 1 Si at 1.62 Å, 1 Al at 1.76 Å, 1 Ca at 2.50 Å
O ×4 at 0.0530 0.1687 0.0758; neighbours 1 Si at 1.63 Å, 1 Al at 1.77 Å, 1 Ca at 2.45 Å
Volume 225.0 Å³ per formula unit, formation energy -3.276 eV/atom